# Mixtures of solids and their lowest-energy products at 0 K (computed)

TlBr + AcBr3: no products of lower energy found

HfI4 + CoI2: no products of lower energy found

Eu2O3 + P2O5 -> 2 EuPO4
Formation energies (eV): Eu2O3 -17.277; P2O5 -15.773; EuPO4 -19.275.
ΔE = 2×(-19.275) − 1×(-17.277) − 1×(-15.773) ≈ -5.50 ± 0.2 eV

2 PtI2 + 2 KI -> Pt + K2PtI6
Formation energies (eV): PtI2 -0.347; KI -3.407; Pt 0.000; K2PtI6 -7.688.
ΔE = 1×(0.000) + 1×(-7.688) − 2×(-0.347) − 2×(-3.407) ≈ -0.18 ± 0.2 eV

IrI3 + Y -> Ir + YI3
Formation energies (eV): IrI3 -0.718; Y 0.000; Ir 0.000; YI3 -6.544.
ΔE = 1×(0.000) + 1×(-6.544) − 1×(-0.718) − 1×(0.000) ≈ -5.83 ± 0.1 eV

PmN + NdN: no products of lower energy found

Eu2S3 + U -> 2 EuS + US
Formation energies (eV): Eu2S3 -10.059; U 0.000; EuS -4.955; US -3.556.
ΔE = 2×(-4.955) + 1×(-3.556) − 1×(-10.059) − 1×(0.000) ≈ -3.41 ± 0.5 eV

4 WO3 + 6 Cs -> W + 3 Cs2WO4
Formation energies (eV): WO3 -8.819; Cs 0.000; W 0.000; Cs2WO4 -16.455.
ΔE = 1×(0.000) + 3×(-16.455) − 4×(-8.819) − 6×(0.000) ≈ -14.09 ± 0.4 eV

---

2 TlBr + WBr6 ⟶ 2 TlBr2 + WBr4   −0.17 ± 0.08 eV
11 LuCl3 + 15 Dy ⟶ 11 Lu + 3 Dy5Cl11   −9.63 ± 0.8 eV

---

4 TlBr + Al = 3 Tl + TlAlBr4
Formation energies (eV): TlBr -1.712; Al 0.000; Tl 0.000; TlAlBr4 -7.378.
ΔE = 3×(0.000) + 1×(-7.378) − 4×(-1.712) − 1×(0.000) ≈ -0.53 ± 0.18 eV

K2S + Cs: no products of lower energy found

V2O5 + Dy2O3 = 2 DyVO4
Formation energies (eV): V2O5 -16.27; Dy2O3 -19.39; DyVO4 -19.19.
ΔE = 2×(-19.19) − 1×(-16.27) − 1×(-19.39) = -2.72 ± 0.2 eV

TaBr5 + Rh: no products of lower energy found

---

TlBr3 + MnBr2: no products of lower energy found
BeBr2 + Hg2Br2: no products of lower energy found
PdSe2 + 2 Ca -> Pd + 2 CaSe   -8.28 ± 0.19 eV
CrBr3 + HfBr4: no products of lower energy found
Co2S3 + EuS: no products of lower energy found
PtS + 5 Cu -> PtCu3 + Cu2S   -0.61 ± 0.2 eV

---

3 TlBr + Sc = 3 Tl + ScBr3   -215 ± 13 kJ/mol
YbBr3 + Rh: no products of lower energy found
PaCl5 + GaCl3: no products of lower energy found
3 PbCl2 + 2 Tb = 3 Pb + 2 TbCl3   -949 ± 20 kJ/mol
2 PdCl2 + Ti = 2 Pd + TiCl4   -467 ± 13 kJ/mol
PbI2 + ZnI2: no products of lower energy found
2 CrO3 + 3 Pu = 2 Cr + 3 PuO2   -1959 ± 20 kJ/mol
7 TmCl3 + 2 U = Tm7Cl15 + 2 UCl3   -122 ± 60 kJ/mol
AuBr3 + OsBr4: no products of lower energy found
Tm2Se3 + Bi: no products of lower energy found

---

# Crystal structures of Tl3Br (±7 meV/atom)

a) I4/mmm, 117.6 Å³ per formula unit, relative energy 0 meV/atom
   Tl: 4 Br at 3.60 Å
   Tl: 4 Br at 3.26 Å
   Br: 12 Tl at 3.26–3.60 Å
b) P6_3/mmc, 118.1 Å³ per formula unit, relative energy 29 meV/atom
   Tl: 4 Br at 3.36–3.59 Å
   Br: 12 Tl at 3.36–3.59 Å

---

# Mixtures of solids and their lowest-energy products at 0 K

TlBr + CoBr2: no products of lower energy found
Ac2S3 + Ir: no products of lower energy found
MnO2 + 2 Be → Mn + 2 BeO   -7.16 ± 0.1 eV
Tb2Se3 + Y → 2 TbSe + YSe   -1.47 ± 0.2 eV
3 AsF5 + 2 Rh → 3 AsF3 + 2 RhF3   -0.49 ± 0.4 eV
KCl + Lu: no products of lower energy found

---

# Isostructural K2LTlBr6, L = Li, Na and Rb, Fm-3m (No. 225) (±3 kJ/mol per atom)

compound   a (Å)   L–Br distance (Å)  formation energy (kJ/mol)
K2LiTlBr6  10.676  2.65               −1283
K2NaTlBr6  10.971  2.80               −1280
K2RbTlBr6  11.627  3.13               −1260

---

# Mixtures of solids and their lowest-energy products at 0 K

TlBr3 + 3 Li → Tl + 3 LiBr   -832 ± 13 kJ/mol
3 TcF4 + 4 Tb → 3 Tc + 4 TbF3   -3849 ± 40 kJ/mol
GaBr3 + GdBr3: no products of lower energy found

---

# Crystal structures of TlAgBr3 (±7 meV/atom)

A) Cm, 144.8 Å³ per formula unit, energy above the lowest 9 meV/atom; a = 7.423 Å, b = 7.428 Å, c = 5.254 Å, β = 90.3 °
   Tl (0.007, 0.000, 0.973): 8 Br at 3.50–3.78 Å
   Ag (0.500, 0.000, 0.521): 6 Br at 2.62 Å
   Br (0.749, 0.749, 0.525): 2 Ag at 2.62 Å, 2 Tl at 3.50–3.56 Å
   Br (0.499, 0.000, 0.021): 2 Ag at 2.63 Å, 4 Tl at 3.66–3.78 Å
B) P-1, 146.8 Å³ per formula unit, energy above the lowest 0 meV/atom; a = 7.130 Å, b = 7.211 Å, c = 7.600 Å, α = 90.3 °, β = 116.2 °, γ = 119.2 °
   Tl (0.039, 0.276, 0.272): 7 Br at 3.26–3.65 Å
   Ag (0.500, 0.000, 0.500): 6 Br at 2.51–2.99 Å
   Ag (0.500, 0.500, 0.000): 6 Br at 2.52–2.80 Å
   Br (0.434, 0.718, 0.698): 2 Ag at 2.52–2.79 Å, 3 Tl at 3.41–3.65 Å
   Br (0.032, 0.279, 0.840): 2 Ag at 2.52–2.99 Å, 2 Tl at 3.26–3.53 Å
   Br (0.590, 0.805, 0.304): 2 Ag at 2.51–2.80 Å, 2 Tl at 3.43–3.46 Å